# Crystal structure (calculated, from a machine-learned potential, ±0.007 eV per atom)

### C
Space group Cmcm (No. 63), 280 atoms in the conventional cell
Cell: a = 10.063 Å, b = 16.990 Å, c = 17.908 Å
C ×16 at 0.2754 0.0975 0.9303
C ×16 at 0.5708 0.0576 0.3172
C ×16 at 0.2539 0.2226 0.1829
C ×8 at 0.6961 0.7450 0.7500
C ×16 at 0.4314 0.3136 0.6138
C ×16 at 0.1632 0.1192 0.8171
C ×8 at 0.5000 0.0645 0.5130
C ×16 at 0.2061 0.1551 0.6138
C ×16 at 0.5718 0.1992 0.5292
C ×16 at 0.6164 0.1192 0.5272
C ×16 at 0.2464 0.2331 0.6137
C ×8 at 0.3570 0.0489 0.2500
C ×8 at 0.3463 0.3373 0.2500
C ×16 at 0.7938 0.9605 0.1827
C ×8 at 0.5000 0.9858 0.5607
C ×16 at 0.6404 0.2559 0.9293
C ×16 at 0.7236 0.0245 0.6137
C ×8 at 0.7590 0.9989 0.2500
C ×16 at 0.3845 0.0241 0.1137
C ×8 at 0.4274 0.3458 0.7500
C ×16 at 0.3602 0.6728 0.3171
Volume 10.9 Å³ per formula unit, formation energy 0.38 eV per formula unit